Crystal structures (computed, machine-learned potential, ±5 kJ/mol per atom)

### MgMn5CrP6O24
Space group P1 (No. 1), 37 atoms in the conventional cell
Cell: a = 8.281 Å, b = 8.477 Å, c = 8.556 Å, α = 117.63 °, β = 91.95 °, γ = 118.69 °
Mg ×1; neighbours 6 O at 2.02–2.37 Å
Mn ×1; neighbours 6 O at 2.11–2.61 Å
Mn ×1; neighbours 6 O at 1.83–2.22 Å
Mn ×1; neighbours 6 O at 2.08–2.50 Å
Mn ×1; neighbours 6 O at 1.85–2.42 Å
Mn ×1; neighbours 6 O at 1.85–2.25 Å
Cr ×1; neighbours 6 O at 1.90–2.02 Å
P ×1; neighbours 4 O at 1.51–1.57 Å
P ×1; neighbours 4 O at 1.50–1.58 Å
P ×1; neighbours 4 O at 1.49–1.58 Å
P ×1; neighbours 4 O at 1.50–1.54 Å
P ×1; neighbours 4 O at 1.52–1.55 Å
P ×1; neighbours 4 O at 1.52–1.55 Å
O ×1; neighbours 1 P at 1.50 Å, 1 Mn at 2.06 Å
O ×1; neighbours 1 P at 1.49 Å, 1 Mn at 1.88 Å
O ×1; neighbours 1 P at 1.52 Å, 1 Mn at 1.85 Å
O ×1; neighbours 1 P at 1.57 Å, 1 Mg at 2.08 Å, 2 Mn at 2.21–2.42 Å
O ×1; neighbours 1 P at 1.51 Å, 1 Cr at 1.93 Å
O ×1; neighbours 1 P at 1.53 Å, 2 Mn at 2.08–2.22 Å
O ×1; neighbours 1 P at 1.55 Å, 2 Mn at 2.02–2.11 Å
O ×1; neighbours 1 P at 1.58 Å, 2 Mn at 1.95–2.50 Å, 1 Mg at 2.37 Å
O ×1; neighbours 1 P at 1.50 Å, 1 Mn at 1.93 Å
O ×1; neighbours 1 P at 1.58 Å, 2 Mn at 2.03–2.31 Å, 1 Mg at 2.12 Å
O ×1; neighbours 1 P at 1.54 Å, 1 Cr at 1.97 Å, 1 Mn at 2.13 Å
O ×1; neighbours 1 P at 1.52 Å, 1 Mn at 1.85 Å
O ×1; neighbours 1 P at 1.51 Å, 1 Cr at 1.90 Å
O ×1; neighbours 1 P at 1.58 Å, 2 Mn at 1.91–2.61 Å, 1 Mg at 2.17 Å
O ×1; neighbours 1 P at 1.54 Å, 2 Mn at 1.91–2.18 Å
O ×1; neighbours 1 P at 1.49 Å, 1 Cr at 1.95 Å
O ×1; neighbours 1 P at 1.55 Å, 2 Mn at 1.97–2.21 Å
O ×1; neighbours 1 P at 1.53 Å, 1 Cr at 1.97 Å, 1 Mn at 2.19 Å
O ×1; neighbours 1 P at 1.52 Å, 2 Mn at 2.11–2.25 Å
O ×1; neighbours 1 P at 1.55 Å, 1 Mn at 2.01 Å, 1 Mg at 2.06 Å
O ×1; neighbours 1 P at 1.54 Å, 1 Cr at 2.02 Å, 1 Mn at 2.18 Å
O ×1; neighbours 1 P at 1.52 Å, 1 Mn at 1.86 Å
O ×1; neighbours 1 P at 1.52 Å, 1 Mn at 1.83 Å
O ×1; neighbours 1 P at 1.53 Å, 1 Mg at 2.02 Å, 1 Mn at 2.20 Å
Volume 440.6 Å³ per formula unit, formation energy -8726 kJ/mol

### GdAu3Al7
Space group R-3c (No. 167), 66 atoms in the conventional cell
Cell: a = 8.008 Å, c = 20.934 Å
Gd ×6; neighbours 6 Au at 3.22 Å, 12 Al at 3.29–3.34 Å
Al ×36; neighbours 3 Au at 2.56–2.64 Å, 5 Al at 2.79–2.86 Å, 2 Gd at 3.29–3.34 Å
Al ×6; neighbours 3 Au at 2.60 Å, 6 Al at 2.86 Å
Au ×18; neighbours 7 Al at 2.56–2.64 Å, 2 Gd at 3.22 Å
Volume 193.7 Å³ per formula unit, formation energy -577 kJ/mol
Same arrangement of atoms: SmAu3Al7, DyAu3Al7, EuRh3Ge7, TbAu3Al7

### Y5Ni2Te2
Space group Cmcm (No. 63), 36 atoms in the conventional cell
Cell: a = 3.962 Å, b = 14.912 Å, c = 14.852 Å
Y ×8; neighbours 3 Ni at 2.85–2.90 Å, 4 Te at 3.28 Å, 9 Y at 3.51–4.43 Å
Y ×8; neighbours 3 Ni at 2.84–2.96 Å, 3 Te at 3.11–3.17 Å, 10 Y at 3.52–4.43 Å
Y ×4; neighbours 2 Ni at 2.88–3.11 Å, 2 Te at 3.13 Å, 10 Y at 3.51–3.96 Å
Ni ×4; neighbours 2 Ni at 2.46 Å, 7 Y at 2.85–2.96 Å
Ni ×4; neighbours 2 Ni at 2.46 Å, 7 Y at 2.84–3.11 Å
Te ×8; neighbours 8 Y at 3.11–3.29 Å
Volume 219.4 Å³ per formula unit, formation energy -800 kJ/mol

### FeVP2O8
Space group P1 (No. 1), 36 atoms in the conventional cell
Cell: a = 8.240 Å, b = 8.300 Å, c = 8.336 Å, α = 61.57 °, β = 61.93 °, γ = 62.00 °
V ×1; neighbours 6 O at 2.01–2.10 Å, 1 V at 2.86 Å
V ×1; neighbours 6 O at 1.91–2.07 Å, 1 V at 2.86 Å
V ×1; neighbours 6 O at 2.01–2.08 Å
Fe ×1; neighbours 6 O at 1.89–2.11 Å
Fe ×1; neighbours 6 O at 1.89–2.13 Å
Fe ×1; neighbours 6 O at 1.89–2.12 Å
P ×1; neighbours 4 O at 1.51–1.56 Å
P ×1; neighbours 4 O at 1.50–1.57 Å
P ×1; neighbours 4 O at 1.50–1.56 Å
P ×1; neighbours 4 O at 1.50–1.57 Å
P ×1; neighbours 4 O at 1.50–1.56 Å
P ×1; neighbours 4 O at 1.50–1.56 Å
O ×1; neighbours 1 P at 1.51 Å, 1 Fe at 1.89 Å
O ×1; neighbours 1 P at 1.50 Å, 1 Fe at 1.89 Å
O ×1; neighbours 1 P at 1.51 Å, 1 Fe at 1.89 Å
O ×1; neighbours 1 P at 1.56 Å, 1 V at 2.06 Å, 1 Fe at 2.07 Å
O ×1; neighbours 1 P at 1.51 Å, 1 V at 1.91 Å
O ×1; neighbours 1 P at 1.55 Å, 1 Fe at 2.06 Å, 1 V at 2.08 Å
O ×1; neighbours 1 P at 1.56 Å, 1 V at 2.06 Å, 1 Fe at 2.07 Å
O ×1; neighbours 1 P at 1.57 Å, 1 V at 2.01 Å, 1 Fe at 2.11 Å
O ×1; neighbours 1 P at 1.50 Å, 1 Fe at 1.89 Å
O ×1; neighbours 1 P at 1.55 Å, 1 V at 2.05 Å, 1 Fe at 2.10 Å
O ×1; neighbours 1 P at 1.57 Å, 2 V at 2.02–2.07 Å
O ×1; neighbours 1 P at 1.50 Å, 1 Fe at 1.89 Å
O ×1; neighbours 1 P at 1.50 Å, 1 V at 1.95 Å
O ×1; neighbours 1 P at 1.56 Å, 1 V at 2.01 Å, 1 Fe at 2.13 Å
O ×1; neighbours 1 P at 1.55 Å, 1 V at 2.05 Å, 1 Fe at 2.10 Å
O ×1; neighbours 1 P at 1.50 Å, 1 V at 1.91 Å
O ×1; neighbours 1 P at 1.56 Å, 1 V at 2.02 Å, 1 Fe at 2.12 Å
O ×1; neighbours 1 P at 1.56 Å, 2 V at 2.02–2.10 Å
O ×1; neighbours 1 P at 1.55 Å, 1 Fe at 2.07 Å, 1 V at 2.07 Å
O ×1; neighbours 1 P at 1.50 Å, 1 Fe at 1.89 Å
O ×1; neighbours 1 P at 1.56 Å, 2 V at 2.03–2.08 Å
O ×1; neighbours 1 P at 1.51 Å, 1 Fe at 1.89 Å
O ×1; neighbours 1 P at 1.50 Å, 1 Fe at 1.90 Å
O ×1; neighbours 1 P at 1.50 Å, 1 Fe at 1.90 Å
Volume 139.9 Å³ per formula unit, formation energy -2742 kJ/mol

### MgFe3P3O12
Space group P1 (No. 1), 19 atoms in the conventional cell
Cell: a = 4.901 Å, b = 5.015 Å, c = 10.707 Å, α = 80.36 °, β = 81.55 °, γ = 72.29 °
Mg ×1; neighbours 6 O at 1.97–2.25 Å
Fe ×1; neighbours 5 O at 1.92–2.26 Å
Fe ×1; neighbours 5 O at 2.01–2.14 Å
Fe ×1; neighbours 5 O at 1.88–2.17 Å
P ×1; neighbours 4 O at 1.52–1.57 Å
P ×1; neighbours 4 O at 1.50–1.56 Å
P ×1; neighbours 4 O at 1.52–1.54 Å
O ×1; neighbours 1 P at 1.54 Å, 1 Fe at 2.01 Å, 1 Mg at 2.05 Å
O ×1; neighbours 1 P at 1.52 Å, 1 Fe at 1.88 Å
O ×1; neighbours 1 P at 1.55 Å, 2 Fe at 2.00–2.17 Å
O ×1; neighbours 1 P at 1.50 Å, 1 Fe at 1.92 Å
O ×1; neighbours 1 P at 1.56 Å, 2 Fe at 1.93–2.26 Å
O ×1; neighbours 1 P at 1.54 Å, 1 Mg at 1.97 Å, 1 Fe at 2.06 Å
O ×1; neighbours 1 P at 1.55 Å, 1 Fe at 1.92 Å
O ×1; neighbours 1 P at 1.54 Å, 1 Fe at 2.06 Å, 1 Mg at 2.07 Å
O ×1; neighbours 1 P at 1.52 Å, 1 Fe at 2.16 Å, 1 Mg at 2.17 Å
O ×1; neighbours 1 P at 1.54 Å, 1 Fe at 2.05 Å, 1 Mg at 2.12 Å
O ×1; neighbours 1 P at 1.52 Å, 1 Fe at 2.07 Å, 1 Mg at 2.25 Å
O ×1; neighbours 1 P at 1.57 Å, 2 Fe at 1.97–2.14 Å
Volume 245.9 Å³ per formula unit, formation energy -4144 kJ/mol

### LiNi2O4
Space group Imma (No. 74), 28 atoms in the conventional cell
Cell: a = 5.550 Å, b = 5.579 Å, c = 8.300 Å
Li ×4; neighbours 4 O at 1.91 Å
Ni ×4; neighbours 6 O at 1.87 Å
Ni ×4; neighbours 6 O at 1.88–2.07 Å
O ×8; neighbours 3 Ni at 1.87–2.07 Å, 1 Li at 1.92 Å
O ×8; neighbours 3 Ni at 1.87 Å, 1 Li at 1.91 Å
Volume 64.2 Å³ per formula unit, formation energy -880 kJ/mol